## NiTe polymorphs (computed, ±1.3 kJ/mol)

1) R-3m, 41.9 Å³ per formula unit, relative energy 8.6 kJ/mol; a = 3.830 Å, c = 19.796 Å
   Ni (0.000, 0.000, 0.131): 4 Te at 2.49–2.53 Å, 3 Ni at 2.61 Å
   Te (0.000, 0.000, 0.259): 4 Ni at 2.49–2.53 Å
2) P6_3/mmc, 36.5 Å³ per formula unit, relative energy 0.0 kJ/mol; a = 3.986 Å, c = 5.305 Å
   Ni (0.000, 0.000, 0.000): 2 Ni at 2.65 Å, 6 Te at 2.66 Å
   Te (0.333, 0.667, 0.250): 6 Ni at 2.66 Å

---

## Relaxed crystal structure (±3 kJ/mol per atom)

NiTe2
Space group Pa-3 (No. 205), 12 atoms in the conventional cell
Cell: a = 6.361 Å
Ni ×4 at 0.0000 0.0000 0.5000; neighbours 6 Te at 2.63 Å
Te ×8 at 0.6313 0.3687 0.8687; neighbours 3 Ni at 2.63 Å, 1 Te at 2.89 Å
Volume 64.3 Å³ per formula unit, formation energy -77 kJ/mol

---

## Mixtures of solids and their lowest-energy products at 0 K

NiTe + Lu2Te3: no products of lower energy found
TiCl4 + TmCl3: no products of lower energy found
LuN + NdN: no products of lower energy found
GeF4 + XeF6 -> XeGeF10   -12 ± 2 kcal/mol
HgO + Zn -> Hg + ZnO   -63 ± 1.4 kcal/mol
6 SiSe2 + 7 U -> 6 Si + U7Se12   -506 ± 20 kcal/mol
LuF3 + TiF4: no products of lower energy found
SiF4 + Hg: no products of lower energy found
SbCl5 + RbCl -> RbSbCl6   -20 ± 1.3 kcal/mol
CdSe + SnSe: no products of lower energy found

---

## NiTeO4 polymorphs (±7 meV/atom)

1) P2_1/c, 64.7 Å³ per formula unit, energy above the lowest 0 meV/atom; a = 5.509 Å, b = 4.621 Å, c = 5.528 Å, β = 113.2 °
   Ni (0.500, 0.500, 0.000): 6 O at 2.03–2.06 Å
   Te (0.000, 0.000, 0.000): 6 O at 1.85–1.96 Å
   O (0.325, 0.184, 0.139): 1 Te at 1.85 Å, 2 Ni at 2.03–2.06 Å
   O (0.149, 0.721, 0.827): 2 Te at 1.95 Å, 1 Ni at 2.06 Å

2) Imma, 77.0 Å³ per formula unit, energy above the lowest 182 meV/atom; a = 5.982 Å, b = 6.025 Å, c = 8.543 Å
   Ni (0.250, 0.750, 0.750): 6 O at 2.05–2.12 Å
   Te (0.500, 0.500, 0.500): 6 O at 1.87–2.00 Å
   O (0.281, 0.750, 0.502): 2 Te at 2.00 Å, 1 Ni at 2.12 Å
   O (0.000, 0.022, 0.218): 1 Te at 1.87 Å, 2 Ni at 2.05 Å

3) P2/m, 71.4 Å³ per formula unit, energy above the lowest 151 meV/atom; a = 4.738 Å, b = 3.044 Å, c = 5.285 Å, β = 110.4 °
   Ni (0.000, 0.500, 0.000): 6 O at 2.04–2.16 Å
   Te (0.000, 0.000, 0.500): 6 O at 1.87–2.00 Å
   O (0.203, 0.000, 0.255): 1 Te at 1.87 Å, 2 Ni at 2.04 Å
   O (0.236, 0.500, 0.718): 2 Te at 2.00 Å, 1 Ni at 2.16 Å

---

## MgNiTe4O12 polymorphs

a) P1, 231.7 Å³ per formula unit, energy above the lowest 0 meV/atom
   Mg: 6 O at 2.02–2.14 Å
   Ni: 6 O at 2.03–2.10 Å
   Te: 4 to 6 O at 1.87–2.34 Å
   O: 1 to 2 Te at 1.87–2.34 Å, 0 to 1 Ni at 2.03–2.10 Å, 0 to 1 Mg at 2.02–2.14 Å
b) P1, 225.3 Å³ per formula unit, energy above the lowest 14 meV/atom
   Mg: 5 O at 1.93–2.23 Å
   Ni: 6 O at 1.99–2.24 Å
   Te: 3 to 6 O at 1.86–2.43 Å
   O: 1 to 2 Te at 1.86–2.43 Å, 0 to 1 Mg at 1.93–2.23 Å, 0 to 1 Ni at 1.99–2.24 Å
c) P1, 227.3 Å³ per formula unit, energy above the lowest 57 meV/atom
   Mg: 6 O at 1.98–2.38 Å
   Ni: 6 O at 2.01–2.15 Å
   Te: 3 to 6 O at 1.83–2.41 Å
   O: 1 to 2 Te at 1.83–2.41 Å, 0 to 1 Ni at 2.01–2.15 Å, 0 to 1 Mg at 1.98–2.38 Å

---

## Median bond lengths in relaxed crystals

bond   neighbours  average length, median (Å)  average length, middle 80% (Å)  crystals  example
Ni–Te  6           2.58                        2.56–2.63                       8         CoNiTe4